## Crystal structures (computed, ±0.05 eV per atom)

TiNb2UO10
Space group Fddd (No. 70), 112 atoms in the conventional cell, origin choice 2
Cell: a = 7.240 Å, b = 12.441 Å, c = 16.584 Å
U ×8 at 0.6250 0.6250 0.6250; neighbours 8 O at 1.79–2.51 Å
Ti ×8 at 0.6250 0.1250 0.6250; neighbours 6 O at 1.91–1.96 Å
Nb ×16 at 0.6250 0.1250 0.3997; neighbours 6 O at 1.77–2.77 Å
O ×16 at 0.3750 0.0762 0.8750; neighbours 2 Nb at 1.95 Å, 1 U at 2.50 Å
O ×32 at 0.8242 0.0241 0.6239; neighbours 1 Ti at 1.91 Å, 1 Nb at 1.94 Å, 1 U at 2.51 Å
O ×16 at 0.8750 0.8750 0.4830; neighbours 1 U at 1.79 Å, 1 Nb at 2.77 Å
O ×16 at 0.6250 0.1250 0.5067; neighbours 1 Nb at 1.77 Å, 1 Ti at 1.96 Å
Volume 186.7 Å³ per formula unit, formation energy -42.77 eV per formula unit

LiCuIn2Se4
Space group I-4 (No. 82), 16 atoms in the conventional cell
Cell: a = 5.830 Å, c = 11.594 Å
Li ×2 at 0.5000 0.5000 0.5000; neighbours 4 Se at 2.49 Å
In ×2 at 0.0000 0.5000 0.7500; neighbours 4 Se at 2.58 Å
In ×2 at 0.0000 0.0000 0.5000; neighbours 4 Se at 2.58 Å
Cu ×2 at 0.0000 0.5000 0.2500; neighbours 4 Se at 2.44 Å
Se ×8 at 0.2668 0.7544 0.6270; neighbours 1 Cu at 2.44 Å, 1 Li at 2.49 Å, 2 In at 2.58 Å
Volume 197.1 Å³ per formula unit, formation energy -6.47 eV per formula unit

MgGa3
Space group Pmm2 (No. 25), 4 atoms in the conventional cell
Cell: a = 3.128 Å, b = 4.805 Å, c = 4.909 Å
Mg ×1 at 0.0000 0.0000 0.3382; neighbours 10 Ga at 2.91–2.97 Å, 2 Mg at 3.13 Å
Ga ×1 at 0.0000 0.5000 0.9903; neighbours 8 Ga at 2.87–2.96 Å, 2 Mg at 2.95 Å
Ga ×1 at 0.5000 0.5000 0.4992; neighbours 6 Ga at 2.87–2.95 Å, 4 Mg at 2.97 Å
Ga ×1 at 0.5000 0.0000 0.8391; neighbours 4 Mg at 2.91 Å, 6 Ga at 2.92–2.96 Å
Volume 73.8 Å³ per formula unit, formation energy -0.18 eV per formula unit

EuHfSnVO6
Space group F-43m (No. 216), 40 atoms in the conventional cell
Cell: a = 7.933 Å
Eu ×4 at 0.0000 0.0000 0.5000; neighbours 12 O at 2.81 Å
Hf ×4 at 0.7500 0.7500 0.7500; neighbours 6 O at 2.05 Å
V ×4 at 0.7500 0.2500 0.7500; neighbours 6 O at 1.92 Å
Sn ×4 at 0.0000 0.0000 0.0000; neighbours 12 O at 2.81 Å
O ×24 at 0.5085 0.2500 0.7500; neighbours 1 V at 1.92 Å, 1 Hf at 2.05 Å, 2 Eu at 2.81 Å, 2 Sn at 2.81 Å
Volume 124.8 Å³ per formula unit, formation energy -27.85 eV per formula unit
Same arrangement of atoms: SrCoEuDyO6, SrCaZnWO6, SrEuZrGeO6, KSrMnBiO6

Ba6MgCo2Sb4O18
Space group P1 (No. 1), 31 atoms in the conventional cell
Cell: a = 5.872 Å, b = 5.891 Å, c = 15.297 Å, α = 90.03 °, β = 96.00 °, γ = 119.44 °
Ba ×1 at 0.7784 0.3763 0.3802; neighbours 10 O at 2.69–3.25 Å
Ba ×1 at 0.2997 0.6377 0.9247; neighbours 12 O at 2.85–3.51 Å
Ba ×1 at 0.1874 0.6122 0.6197; neighbours 9 O at 2.53–3.25 Å
Ba ×1 at 0.6972 0.3355 0.0858; neighbours 12 O at 2.80–3.15 Å
Ba ×1 at 0.0722 0.0275 0.2386; neighbours 12 O at 2.73–3.31 Å
Ba ×1 at 0.9136 0.9559 0.7751; neighbours 11 O at 2.79–3.27 Å
Mg ×1 at 0.8021 0.9406 0.5421; neighbours 4 O at 1.91–2.02 Å
Co ×1 at 0.9994 0.9872 0.0051; neighbours 6 O at 2.04–2.16 Å
Co ×1 at 0.2613 0.0493 0.4822; neighbours 4 O at 1.86–2.30 Å
Sb ×1 at 0.6091 0.2955 0.8597; neighbours 6 O at 1.97–2.40 Å
Sb ×1 at 0.4211 0.6956 0.3393; neighbours 6 O at 1.91–2.10 Å
Sb ×1 at 0.3850 0.6808 0.1508; neighbours 6 O at 1.92–2.09 Å
Sb ×1 at 0.5432 0.3053 0.6635; neighbours 6 O at 1.96–2.04 Å
O ×1 at 0.8128 0.1445 0.9290; neighbours 1 Sb at 2.03 Å, 1 Co at 2.04 Å, 4 Ba at 2.84–3.02 Å
O ×1 at 0.2937 0.1199 0.9215; neighbours 1 Sb at 1.97 Å, 1 Co at 2.09 Å, 4 Ba at 2.79–3.06 Å
O ×1 at 0.7842 0.6345 0.9276; neighbours 1 Sb at 1.97 Å, 1 Co at 2.10 Å, 4 Ba at 2.85–3.02 Å
O ×1 at 0.2733 0.3755 0.3966; neighbours 1 Sb at 1.91 Å, 1 Co at 2.30 Å, 3 Ba at 2.89–3.00 Å
O ×1 at 0.6976 0.8495 0.0923; neighbours 1 Sb at 1.93 Å, 1 Co at 2.16 Å, 4 Ba at 2.76–3.08 Å
O ×1 at 0.2212 0.8407 0.3842; neighbours 1 Co at 1.86 Å, 1 Sb at 1.93 Å, 3 Ba at 2.69–3.25 Å
O ×1 at 0.7493 0.8936 0.4135; neighbours 1 Sb at 1.92 Å, 1 Mg at 1.96 Å, 3 Ba at 2.81–3.31 Å
O ×1 at 0.6518 0.1688 0.5662; neighbours 1 Mg at 1.99 Å, 1 Sb at 1.99 Å, 1 Co at 2.28 Å, 3 Ba at 2.96–3.25 Å
O ×1 at 0.6689 0.6463 0.6132; neighbours 1 Mg at 1.91 Å, 1 Sb at 1.96 Å, 3 Ba at 2.75–3.14 Å
O ×1 at 0.2280 0.3524 0.0833; neighbours 1 Sb at 1.93 Å, 1 Co at 2.16 Å, 4 Ba at 2.80–3.07 Å
O ×1 at 0.1973 0.8269 0.0837; neighbours 1 Sb at 1.92 Å, 1 Co at 2.12 Å, 4 Ba at 2.91–2.99 Å
O ×1 at 0.1844 0.1490 0.5935; neighbours 1 Co at 1.97 Å, 1 Sb at 2.01 Å, 1 Mg at 2.02 Å, 3 Ba at 2.75–3.27 Å
O ×1 at 0.8825 0.4488 0.7429; neighbours 2 Sb at 2.00–2.40 Å, 4 Ba at 2.59–3.30 Å
O ×1 at 0.5682 0.5572 0.2486; neighbours 2 Sb at 2.07–2.09 Å, 4 Ba at 2.74–3.14 Å
O ×1 at 0.5430 0.9813 0.2477; neighbours 2 Sb at 2.07 Å, 4 Ba at 2.77–3.15 Å
O ×1 at 0.1093 0.5304 0.2362; neighbours 2 Sb at 2.04–2.10 Å, 4 Ba at 2.86–3.04 Å
O ×1 at 0.4129 0.4348 0.7597; neighbours 2 Sb at 2.04–2.21 Å, 4 Ba at 2.86–3.06 Å
O ×1 at 0.4291 0.9903 0.7337; neighbours 2 Sb at 1.99–2.40 Å, 4 Ba at 2.53–3.51 Å
Volume 457.5 Å³ per formula unit, formation energy -70.57 eV per formula unit

Cr2P3O12
Space group P-1 (No. 2), 34 atoms in the conventional cell
Cell: a = 6.819 Å, b = 7.671 Å, c = 9.066 Å, α = 96.92 °, β = 102.42 °, γ = 111.55 °
Cr ×2 at 0.3100 0.2969 0.4824; neighbours 6 O at 1.87–2.06 Å
Cr ×2 at 0.9433 0.7650 0.9760; neighbours 4 O at 1.57–2.08 Å
P ×2 at 0.4564 0.6804 0.7503; neighbours 4 O at 1.48–1.58 Å
P ×2 at 0.0394 0.5083 0.2929; neighbours 4 O at 1.48–1.62 Å
P ×2 at 0.9366 0.8281 0.2557; neighbours 3 O at 1.51–1.69 Å
O ×2 at 0.2234 0.1827 0.6500; neighbours 1 P at 1.51 Å, 1 Cr at 1.94 Å
O ×2 at 0.1183 0.0597 0.3052; neighbours 1 O at 1.49 Å, 1 P at 1.69 Å, 1 Cr at 2.06 Å
O ×2 at 0.0379 0.8990 0.8119; neighbours 1 O at 1.49 Å, 1 Cr at 2.00 Å
O ×2 at 0.4960 0.4579 0.3597; neighbours 1 P at 1.54 Å, 2 Cr at 2.01–2.04 Å
O ×2 at 0.8084 0.1599 0.9297; neighbours 1 Cr at 1.57 Å
O ×2 at 0.9131 0.2740 0.6545; neighbours 2 P at 1.57–1.65 Å
O ×2 at 0.1065 0.4268 0.4255; neighbours 1 P at 1.48 Å, 1 Cr at 2.00 Å
O ×2 at 0.6250 0.7499 0.9027; neighbours 1 P at 1.48 Å, 1 Cr at 2.08 Å
O ×2 at 0.4415 0.8415 0.6603; neighbours 1 O at 1.48 Å, 1 P at 1.58 Å
O ×2 at 0.1268 0.4834 0.1571; neighbours 1 P at 1.50 Å, 1 Cr at 1.96 Å
O ×2 at 0.7746 0.4173 0.2212; neighbours 2 P at 1.57–1.62 Å
O ×2 at 0.5101 0.1830 0.4901; neighbours 1 O at 1.48 Å, 1 Cr at 1.87 Å
Volume 210.1 Å³ per formula unit, formation energy -28.34 eV per formula unit